# Crystal structures of DyAs (calculated, machine-learned potential, ±7 meV/atom)

A) Pm-3m, 43.9 Å³ per formula unit, energy above the lowest 495 meV/atom; a = 3.527 Å
   Dy (0.000, 0.000, 0.000): 8 As at 3.05 Å, 6 Dy at 3.53 Å
   As (0.500, 0.500, 0.500): 8 Dy at 3.05 Å
B) Fm-3m, 48.3 Å³ per formula unit, energy above the lowest 0 meV/atom; a = 5.780 Å
   Dy (0.000, 0.000, 0.500): 6 As at 2.89 Å, 12 Dy at 4.09 Å
   As (0.000, 0.500, 0.500): 6 Dy at 2.89 Å

---

# Crystal structures of DyAsS (±1.9 kJ/mol)

1) P2_1/m, 60.7 Å³ per formula unit, energy above the lowest 0.0 kJ/mol; a = 3.827 Å, b = 3.795 Å, c = 8.359 Å, β = 90.7 °
   Dy (0.240, 0.750, 0.290): 5 S at 2.77–2.82 Å, 4 As at 3.04–3.11 Å
   As (0.282, 0.250, 0.997): 2 As at 2.53 Å, 4 Dy at 3.04–3.11 Å
   S (0.254, 0.750, 0.627): 5 Dy at 2.77–2.82 Å

2) Pnma, 60.7 Å³ per formula unit, energy above the lowest 0.0 kJ/mol; a = 16.718 Å, b = 3.795 Å, c = 3.826 Å
   Dy (0.645, 0.750, 0.768): 5 S at 2.78–2.82 Å, 4 As at 3.04–3.11 Å
   As (0.999, 0.250, 0.781): 2 As at 2.53 Å, 4 Dy at 3.04–3.11 Å
   S (0.814, 0.750, 0.765): 5 Dy at 2.78–2.82 Å

---

# Crystal structures of DyAu (±7 meV/atom)

a) Pm-3m, 44.5 Å³ per formula unit, energy above the lowest 20 meV/atom; a = 3.545 Å
   Dy (0.500, 0.500, 0.500): 8 Au at 3.07 Å, 6 Dy at 3.54 Å
   Au (0.000, 0.000, 0.000): 8 Dy at 3.07 Å
b) Cmcm, 46.1 Å³ per formula unit, energy above the lowest 0 meV/atom; a = 3.688 Å, b = 10.898 Å, c = 4.588 Å
   Dy (0.500, 0.641, 0.250): 7 Au at 2.99–3.08 Å, 10 Dy at 3.69–4.59 Å
   Au (0.500, 0.915, 0.250): 2 Au at 2.95 Å, 7 Dy at 2.99–3.08 Å

---

# Crystal structures of DyB2C2 (±0.8 kcal/mol)

A) P4/mbm, 50.1 Å³ per formula unit, relative energy 0.0 kcal/mol; a = 5.329 Å, c = 3.527 Å
   Dy (0.500, 0.500, 0.000): 8 C at 2.66 Å, 8 B at 2.72 Å, 6 Dy at 3.53–3.77 Å
   B (0.637, 0.137, 0.500): 3 C at 1.52–1.60 Å, 4 Dy at 2.72 Å
   C (0.662, 0.838, 0.500): 3 B at 1.52–1.60 Å, 4 Dy at 2.66 Å

B) P4_2/mmc, 50.8 Å³ per formula unit, relative energy 19.3 kcal/mol; a = 3.782 Å, c = 7.100 Å
   Dy (0.500, 0.500, 0.750): 8 C at 2.69 Å, 8 B at 2.72 Å, 6 Dy at 3.55–3.78 Å
   B (0.285, 0.000, 0.500): 2 C at 1.60 Å, 1 B at 1.62 Å, 4 Dy at 2.72 Å
   C (0.000, 0.313, 0.500): 1 C at 1.42 Å, 2 B at 1.60 Å, 4 Dy at 2.69 Å